## Crystal structures (computed, ±0.05 eV/atom)

### VNiAl
Space group F-43m (No. 216), 12 atoms in the conventional cell
Cell: a = 5.712 Å
Al ×4 at 0.0000 0.0000 0.5000; neighbours 4 V at 2.47 Å, 6 Ni at 2.86 Å
V ×4 at 0.2500 0.7500 0.7500; neighbours 4 Al at 2.47 Å, 4 Ni at 2.47 Å
Ni ×4 at 0.0000 0.5000 0.5000; neighbours 4 V at 2.47 Å, 6 Al at 2.86 Å
Volume 46.6 Å³ per formula unit, formation energy 0.439 eV/atom

---

### Mg4Nd23Rh7
Space group P6_3mc (No. 186), 68 atoms in the conventional cell
Cell: a = 9.899 Å, c = 22.310 Å
Nd ×6 at 0.4571 0.9143 0.8579; neighbours 2 Mg at 3.38 Å, 2 Rh at 3.49–3.60 Å, 10 Nd at 3.56–3.73 Å
Nd ×2 at 0.0000 0.0000 0.9993; neighbours 3 Rh at 2.86 Å, 3 Mg at 3.53 Å, 9 Nd at 3.62–3.77 Å
Nd ×6 at 0.7442 0.8721 0.1369; neighbours 4 Rh at 2.85–3.53 Å, 1 Mg at 3.38 Å, 10 Nd at 3.50–3.80 Å
Nd ×6 at 0.7922 0.2078 0.9486; neighbours 2 Rh at 2.81–2.85 Å, 2 Mg at 3.62 Å, 10 Nd at 3.71–3.74 Å
Nd ×6 at 0.2084 0.4167 0.7211; neighbours 3 Rh at 2.85–3.67 Å, 2 Mg at 3.64 Å, 10 Nd at 3.64–3.80 Å
Nd ×6 at 0.7893 0.5785 0.4927; neighbours 1 Mg at 3.39 Å, 11 Nd at 3.52–3.96 Å, 2 Rh at 3.57 Å
Nd ×6 at 0.5408 0.4592 0.0851; neighbours 3 Rh at 2.90–2.96 Å, 11 Nd at 3.72–3.79 Å
Nd ×6 at 0.4099 0.2049 0.7824; neighbours 3 Rh at 2.87 Å, 9 Nd at 3.50–3.81 Å, 3 Mg at 3.54–3.58 Å
Nd ×2 at 0.6667 0.3333 0.6431; neighbours 3 Rh at 2.90 Å, 12 Nd at 3.52–3.96 Å
Mg ×2 at 0.0000 0.0000 0.2520; neighbours 3 Mg at 3.08 Å, 9 Nd at 3.38–3.64 Å
Mg ×6 at 0.1059 0.2118 0.8638; neighbours 3 Mg at 3.08–3.15 Å, 9 Nd at 3.38–3.64 Å
Rh ×2 at 0.6667 0.3333 0.8646; neighbours 9 Nd at 2.85–3.60 Å
Rh ×6 at 0.5209 0.0418 0.7092; neighbours 9 Nd at 2.85–3.53 Å
Rh ×6 at 0.1436 0.2872 0.5643; neighbours 9 Nd at 2.81–3.67 Å
Volume 946.7 Å³ per formula unit, formation energy -0.392 eV/atom

---

### TaAs
Space group I4_1md (No. 109), 8 atoms in the conventional cell
Cell: a = 3.432 Å, c = 11.632 Å
Ta ×4 at 0.0000 0.5000 0.0001; neighbours 6 As at 2.60 Å, 8 Ta at 3.38–3.43 Å
As ×4 at 0.5000 0.0000 0.0822; neighbours 6 Ta at 2.60 Å
Volume 34.3 Å³ per formula unit, formation energy -0.707 eV/atom